## Isostructural LiE3, E = Cu, Ag and Au, I4/mmm (No. 139) (computed, from a machine-learned potential, ±0.05 eV/atom)

compound,a (Å),c (Å),shortest distance from E (Å),energy of formation (eV/atom)
LiCu3,3.608,7.285,2.55,0.000
LiAg3,4.008,8.062,2.83,-0.098
LiAu3,3.928,8.183,2.78,-0.283